## Crystal structures (calculated, machine-learned potential, ±0.05 eV/atom)

### Ba4Cu3PbO9
Space group Pm-3n (No. 223), 34 atoms in the conventional cell
Cell: a = 8.028 Å
Ba ×8 at 0.2500 0.2500 0.2500; neighbours 9 O at 2.84 Å
Cu ×6 at 0.5000 0.0000 0.5000; neighbours 4 O at 1.88–2.01 Å
Pb ×2 at 0.5000 0.5000 0.5000; neighbours 6 O at 2.14 Å
O ×6 at 0.0000 0.5000 0.2500; neighbours 2 Cu at 2.01 Å, 4 Ba at 2.84 Å
O ×12 at 0.5000 0.5000 0.2338; neighbours 1 Cu at 1.88 Å, 1 Pb at 2.14 Å, 4 Ba at 2.84 Å
Volume 258.7 Å³ per formula unit, formation energy −1.904 eV/atom
Same arrangement of atoms: Ba4Cu3TiO9, Ba4Cu3YO9, Ba4Cu3YbO9

### Sr3MgFe2Br2O5
Space group C2 (No. 5), 26 atoms in the conventional cell
Cell: a = 5.541 Å, b = 5.540 Å, c = 17.039 Å, β = 99.09 °
Sr ×4 at 0.8931 0.0009 0.7802; neighbours 4 O at 2.49 Å, 4 Br at 3.15 Å
Sr ×2 at 0.5000 0.5008 0.0000; neighbours 12 O at 2.77–2.91 Å
Mg ×2 at 0.5000 0.2398 0.5000
Fe ×4 at 0.4458 0.0008 0.8884; neighbours 5 O at 1.88–1.98 Å
Br ×4 at 0.3500 0.0009 0.6914; neighbours 4 Sr at 3.15 Å
O ×4 at 0.3123 0.2508 0.1281; neighbours 2 Fe at 1.98 Å, 4 Sr at 2.49–2.91 Å
O ×4 at 0.6877 0.7508 0.8719; neighbours 2 Fe at 1.98 Å, 4 Sr at 2.49–2.91 Å
O ×2 at 0.5000 0.0008 0.0000; neighbours 2 Fe at 1.88 Å, 4 Sr at 2.77 Å
Volume 258.2 Å³ per formula unit, formation energy −2.187 eV/atom

### Na2MgNi5O10
Space group P-1 (No. 2), 18 atoms in the conventional cell
Cell: a = 4.889 Å, b = 6.109 Å, c = 6.800 Å, α = 108.78 °, β = 99.42 °, γ = 101.45 °
Na ×2 at 0.6542 0.3057 0.7981; neighbours 7 O at 2.18–3.05 Å
Mg ×1 at 0.0000 0.0000 0.5000; neighbours 6 O at 2.09–2.23 Å
Ni ×2 at 0.6093 0.7184 0.6888; neighbours 6 O at 1.86–2.23 Å
Ni ×1 at 0.0000 0.5000 0.5000; neighbours 6 O at 1.86–1.90 Å
Ni ×2 at 0.7959 0.0891 0.1029; neighbours 6 O at 1.85–2.15 Å
O ×2 at 0.7086 0.6394 0.4277; neighbours 3 Ni at 1.86–2.23 Å, 1 Mg at 2.23 Å, 1 Na at 2.30 Å
O ×2 at 0.7268 0.1984 0.4198; neighbours 3 Ni at 1.90–2.15 Å, 1 Mg at 2.09 Å, 2 Na at 2.55–3.01 Å
O ×2 at 0.0633 0.3867 0.2280; neighbours 3 Ni at 1.85–1.91 Å, 1 Na at 2.18 Å
O ×2 at 0.0880 0.9627 0.1953; neighbours 3 Ni at 1.87–2.14 Å, 1 Mg at 2.13 Å, 1 Na at 2.27 Å
O ×2 at 0.4761 0.2086 0.0445; neighbours 3 Ni at 1.86–1.89 Å, 2 Na at 2.20–3.05 Å
Volume 182.7 Å³ per formula unit, formation energy −1.394 eV/atom

### YPd2
Space group I4/mmm (No. 139), 6 atoms in the conventional cell
Cell: a = 3.869 Å, c = 8.391 Å
Y ×2 at 0.0000 0.0000 0.0000; neighbours 8 Pd at 2.85 Å, 4 Y at 3.87 Å
Pd ×4 at 0.5000 0.0000 0.7500; neighbours 4 Pd at 2.74 Å, 4 Y at 2.85 Å
Volume 62.8 Å³ per formula unit, formation energy −0.579 eV/atom
Same arrangement of atoms: NdPd2, PrPd2, SmPd2, DyPd2

### NaNdO2
Space group I4_1/amd (No. 141), 16 atoms in the conventional cell, origin choice 2
Cell: a = 4.707 Å, c = 10.833 Å
Na ×4 at 0.5000 0.2500 0.6250; neighbours 6 O at 2.38–3.04 Å
Nd ×4 at 0.5000 0.7500 0.8750; neighbours 6 O at 2.38 Å
O ×8 at 0.5000 0.7500 0.6556; neighbours 3 Na at 2.38–3.04 Å, 3 Nd at 2.38 Å
Volume 60.0 Å³ per formula unit, formation energy −2.976 eV/atom
Same arrangement of atoms: NaSmO2, NaDyO2

### CH8ClN5O3
Space group P2_1/c (No. 14), 72 atoms in the conventional cell
Cell: a = 7.647 Å, b = 12.620 Å, c = 7.790 Å, β = 119.45 °
H ×4 at 0.6664 0.3451 0.5544; neighbours 1 N at 1.03 Å
H ×4 at 0.9658 0.3763 0.8976; neighbours 1 N at 1.03 Å
H ×4 at 0.8042 0.4617 0.9132; neighbours 1 N at 1.03 Å
H ×4 at 0.7411 0.3338 0.8683; neighbours 1 N at 1.04 Å
H ×4 at 0.7468 0.5558 0.3129; neighbours 1 N at 1.01 Å
H ×4 at 0.5938 0.4474 0.2834; neighbours 1 N at 1.02 Å
H ×4 at 0.4395 0.2218 0.7375; neighbours 1 O at 0.98 Å
H ×4 at 0.4634 0.2990 0.9032; neighbours 1 O at 0.98 Å
C ×4 at 0.7834 0.4929 0.5671; neighbours 3 N at 1.32–1.37 Å
N ×4 at 0.9193 0.5555 0.7078; neighbours 1 C at 1.34 Å, 1 N at 1.35 Å
N ×4 at 0.9915 0.6390 0.6530; neighbours 2 O at 1.23 Å, 1 N at 1.35 Å
N ×4 at 0.7138 0.4133 0.6367; neighbours 1 H at 1.03 Å, 1 C at 1.37 Å, 1 N at 1.41 Å
N ×4 at 0.8158 0.3950 0.8423; neighbours 3 H at 1.03 Å, 1 N at 1.41 Å
N ×4 at 0.7054 0.4972 0.3741; neighbours 2 H at 1.01 Å, 1 C at 1.32 Å
Cl ×4 at 0.3004 0.1083 0.5076
O ×4 at 0.9334 0.6629 0.4793; neighbours 1 N at 1.24 Å
O ×4 at 0.1236 0.6897 0.7911; neighbours 1 N at 1.23 Å
O ×4 at 0.5396 0.2555 0.8593; neighbours 2 H at 0.98 Å
Volume 163.7 Å³ per formula unit, formation energy −0.342 eV/atom